# Crystal structures of CsPbBr3 (calculated, ±7 meV/atom)

a) Amm2, 193.4 Å³ per formula unit, relative energy 19 meV/atom
   Cs: 12 Br at 3.63–4.68 Å
   Cs: 12 Br at 3.64–4.71 Å
   Pb: 6 Br at 2.95–2.98 Å
   Br: 2 Pb at 2.95 Å, 4 Cs at 3.64–4.68 Å
   Br: 2 Pb at 2.98 Å, 4 Cs at 4.00–4.06 Å
   Br: 2 Pb at 2.95 Å, 4 Cs at 3.64–4.65 Å
   Br: 2 Pb at 2.95 Å, 4 Cs at 3.63–4.71 Å
b) I4/mcm, 193.9 Å³ per formula unit, relative energy 18 meV/atom
   Cs: 12 Br at 3.64–4.68 Å
   Pb: 6 Br at 2.95–2.98 Å
   Br: 2 Pb at 2.98 Å, 4 Cs at 4.03 Å
   Br: 2 Pb at 2.95 Å, 4 Cs at 3.64–4.68 Å
c) Pm-3m, 199.1 Å³ per formula unit, relative energy 37 meV/atom
   Cs: 12 Br at 4.13 Å
   Pb: 6 Br at 2.92 Å
   Br: 2 Pb at 2.92 Å, 4 Cs at 4.13 Å
d) Pnma, 192.0 Å³ per formula unit, relative energy 13 meV/atom
   Cs: 9 Br at 3.60–4.37 Å
   Pb: 6 Br at 2.96–2.98 Å
   Br: 2 Pb at 2.96 Å, 3 Cs at 3.62–4.37 Å
   Br: 2 Pb at 2.97 Å, 3 Cs at 3.60–3.90 Å
e) Pnma, 180.5 Å³ per formula unit, relative energy 0 meV/atom
   Cs: 9 Br at 3.63–3.75 Å
   Pb: 6 Br at 2.82–3.24 Å
   Br: 3 Pb at 3.06–3.24 Å, 2 Cs at 3.71–3.75 Å
   Br: 1 Pb at 2.82 Å, 4 Cs at 3.63 Å
   Br: 2 Pb at 3.02 Å, 3 Cs at 3.68–3.72 Å

* * *

# Crystal structures of PbCN2SBr2

A) P2_1, 169.1 Å³ per formula unit, relative energy 246 meV/atom; a = 3.975 Å, b = 10.796 Å, c = 7.917 Å, β = 95.4 °
   Pb (0.897, 0.515, 0.523): 2 N at 2.17–2.19 Å, 2 S at 2.63–2.75 Å, 3 Br at 2.72–3.72 Å
   C (0.958, 0.270, 0.354): 2 N at 1.23 Å
   S (0.411, 0.408, 0.700): 1 Br at 2.18 Å, 2 Pb at 2.63–2.75 Å
   Br (0.309, 0.618, 0.305): 2 Pb at 2.72–2.98 Å
   Br (0.385, 0.498, 0.946): 1 S at 2.18 Å, 1 Pb at 3.72 Å
   N (0.760, 0.358, 0.356): 1 C at 1.23 Å, 1 Pb at 2.19 Å
   N (0.151, 0.183, 0.332): 1 C at 1.23 Å, 1 Pb at 2.17 Å

B) P2_1, 157.7 Å³ per formula unit, relative energy 0 meV/atom; a = 3.942 Å, b = 16.951 Å, c = 4.722 Å, β = 91.8 °
   Pb (0.542, 0.516, 0.842): 6 Br at 2.87–3.35 Å, 1 N at 3.04 Å
   C (0.528, 0.316, 0.126): 2 N at 1.21–1.24 Å
   S (0.677, 0.266, 0.635): 2 N at 1.70–1.72 Å
   Br (0.027, 0.642, 0.848): 2 Pb at 2.87–2.94 Å
   Br (0.005, 0.471, 0.356): 4 Pb at 3.07–3.35 Å
   N (0.589, 0.337, 0.882): 1 C at 1.24 Å, 1 S at 1.72 Å, 1 Pb at 3.04 Å
   N (0.434, 0.302, 0.363): 1 C at 1.21 Å, 1 S at 1.70 Å

* * *

# Mixtures of solids and their lowest-energy products at 0 K

PbBr2 + EuBr2: no products of lower energy found

Cr2S3 + 2 Pr = 2 Cr + Pr2S3
Formation energies (kcal/mol): Cr2S3 -106; Pr 0; Cr 0; Pr2S3 -280.
ΔE = 2×(0) + 1×(-280) − 1×(-106) − 2×(0) = -174 ± 6 kcal/mol

3 P2Se5 + 5 U = 6 P + 5 USe3
Formation energies (kcal/mol): P2Se5 -6.2; U 0.0; P 0.0; USe3 -115.3.
ΔE = 6×(0.0) + 5×(-115.3) − 3×(-6.2) − 5×(0.0) ≈ -558 ± 20 kcal/mol

EuN + PrN: no products of lower energy found

6 CeO2 + 2 Cs = Ce5O9 + Cs2CeO3
Formation energies (kcal/mol): CeO2 -263.7; Cs 0.0; Ce5O9 -1226.5; Cs2CeO3 -359.0.
ΔE = 1×(-1226.5) + 1×(-359.0) − 6×(-263.7) − 2×(0.0) ≈ -3 ± 9 kcal/mol

SrTe + Cs: no products of lower energy found

HF + Ru: no products of lower energy found

2 AsF3 + 4 Ni = NiAs2 + 3 NiF2
Formation energies (kcal/mol): AsF3 -207.7; Ni 0.0; NiAs2 -21.5; NiF2 -157.7.
ΔE = 1×(-21.5) + 3×(-157.7) − 2×(-207.7) − 4×(0.0) ≈ -79 ± 5 kcal/mol

* * *

# Relaxed crystal structure (±0.7 kcal/mol per atom)

### Pb3BrO3
Space group Pc (No. 7), 28 atoms in the conventional cell
Cell: a = 5.726 Å, b = 7.467 Å, c = 14.815 Å, β = 91.87 °
Pb ×2 at 0.5078 0.0708 0.2159; neighbours 3 O at 2.23–2.35 Å, 1 Br at 3.09 Å
Pb ×2 at 0.5334 0.6702 0.0726; neighbours 4 O at 2.27–2.56 Å, 2 Br at 3.35–3.47 Å
Pb ×2 at 0.4738 0.9023 0.4434; neighbours 4 O at 2.24–2.61 Å, 2 Br at 3.31–3.64 Å
Pb ×2 at 0.0428 0.9629 0.0823; neighbours 5 O at 2.12–2.22 Å, 1 Br at 2.80 Å
Pb ×2 at 0.0234 0.6987 0.2783; neighbours 3 O at 2.18–2.41 Å, 2 Br at 3.26–3.60 Å
Pb ×2 at 0.0129 0.7926 0.8719; neighbours 3 O at 2.21–2.28 Å, 2 Br at 3.52–3.67 Å
Br ×2 at 0.8580 0.3040 0.1137; neighbours 4 Pb at 2.80–3.64 Å
Br ×2 at 0.4942 0.5036 0.8541; neighbours 6 Pb at 3.26–3.67 Å
O ×2 at 0.7860 0.1420 0.4908; neighbours 4 Pb at 2.12–2.61 Å
O ×2 at 0.2709 0.1741 0.4860; neighbours 4 Pb at 2.22–2.43 Å
O ×2 at 0.7827 0.8739 0.1755; neighbours 4 Pb at 2.17–2.56 Å
O ×2 at 0.2716 0.8230 0.1782; neighbours 4 Pb at 2.17–2.48 Å
O ×2 at 0.1034 0.9191 0.3707; neighbours 3 Pb at 2.18–2.35 Å
O ×2 at 0.3390 0.1357 0.0820; neighbours 3 Pb at 2.13–2.24 Å
Volume 158.3 Å³ per formula unit, formation energy -162 kcal/mol

* * *

# Crystal structures of MgPb6Te4Br4O12 (±7 meV/atom)

a) P1, 560.3 Å³ per formula unit, relative energy 32 meV/atom; a = 5.707 Å, b = 8.856 Å, c = 11.786 Å, α = 78.7 °, β = 88.1 °, γ = 73.6 °
   Mg: 1 O at 1.93 Å, 2 Br at 2.44 Å
   Te: 3 to 4 O at 1.85–2.23 Å
   Pb: 3 to 7 O at 2.21–3.03 Å, 1 to 3 Br at 3.20–3.62 Å
   Br: 0 to 1 Mg at 2.44 Å, 1 to 4 Pb at 3.20–3.62 Å
   O: 0 to 2 Te at 1.85–2.23 Å, 1 to 3 Pb at 2.21–3.03 Å, 0 to 1 Mg at 1.93 Å
b) P1, 601.5 Å³ per formula unit, relative energy 0 meV/atom; a = 5.585 Å, b = 8.815 Å, c = 13.292 Å, α = 97.1 °, β = 101.2 °, γ = 107.2 °
   Mg: 2 O at 1.97–1.99 Å, 2 Br at 2.50–2.56 Å
   Te: 2 to 4 O at 1.84–2.09 Å
   Pb: 3 to 8 O at 2.30–3.04 Å, 1 to 3 Br at 3.17–3.71 Å
   Br: 0 to 1 Mg at 2.50–2.56 Å, 2 to 4 Pb at 3.17–3.71 Å
   O: 1 Te at 1.84–2.09 Å, 1 to 3 Pb at 2.30–3.04 Å, 0 to 1 Mg at 1.97–1.99 Å

* * *

# Mixtures of solids and their lowest-energy products at 0 K

PbBr2 + SmBr3: no products of lower energy found
P2S3 + 2 Ga = 2 P + Ga2S3   -317 ± 20 kJ/mol
PI3 + Lu = P + LuI3   -534 ± 10 kJ/mol
Sm2O3 + Os: no products of lower energy found

* * *

# Crystal structures of Pb3BrF5 (±6 kJ/mol)

A) Cm, 169.3 Å³ per formula unit, energy above the lowest 18.1 kJ/mol; a = 7.300 Å, b = 4.327 Å, c = 11.064 Å, β = 104.4 °
   Pb: 4 to 9 F at 2.27–2.97 Å, 0 to 3 Br at 3.16–3.55 Å
   Br: 6 Pb at 3.16–3.55 Å
   F: 4 Pb at 2.27–2.97 Å

B) Cm, 167.7 Å³ per formula unit, energy above the lowest 0.0 kJ/mol; a = 19.012 Å, b = 4.171 Å, c = 4.231 Å, β = 90.2 °
   Pb: 5 to 8 F at 2.44–2.65 Å, 0 to 4 Br at 3.19–3.33 Å
   Br: 6 Pb at 3.19–3.33 Å
   F: 3 to 4 Pb at 2.44–2.65 Å

* * *

# Crystal structures of Pb4SeBr6 (±7 kJ/mol)

A) Cm, 330.8 Å³ per formula unit, energy above the lowest 0.0 kJ/mol; a = 18.164 Å, b = 4.293 Å, c = 9.798 Å, β = 120.0 °
   Pb: 0 to 2 Se at 2.83–3.27 Å, 6 to 8 Br at 2.95–3.66 Å
   Se: 4 Pb at 2.83–3.27 Å
   Br: 4 to 5 Pb at 2.95–3.66 Å
B) Imm2, 330.0 Å³ per formula unit, energy above the lowest 5.5 kJ/mol; a = 4.293 Å, b = 15.736 Å, c = 9.769 Å
   Pb: 0 to 2 Se at 2.77–2.79 Å, 6 to 8 Br at 3.01–3.65 Å
   Se: 3 Pb at 2.77–2.79 Å
   Br: 4 to 5 Pb at 3.01–3.65 Å